Relaxed crystal structures (calculated, ±0.7 kcal/mol per atom)

### NiS2
Space group Fd-3m (No. 227), 48 atoms in the conventional cell, origin choice 2
Cell: a = 9.328 Å
Ni ×16 at 0.0000 0.5000 0.0000
S ×32 at 0.5089 0.2411 0.0089
Volume 50.7 Å³ per formula unit, formation energy -20 kcal/mol
Same arrangement of atoms: CoO2, CeSe2, SnO2, Eu2N

### Ni3S
Space group Amm2 (No. 38), 8 atoms in the conventional cell
Cell: a = 2.985 Å, b = 6.562 Å, c = 4.915 Å
Ni ×2 at 0.0000 0.0000 0.7135
Ni ×4 at 0.5000 0.1905 0.3805
S ×2 at 0.5000 0.5000 0.5257
Volume 48.1 Å³ per formula unit, formation energy -16 kcal/mol

### Ni3S2
Space group C2 (No. 5), 10 atoms in the conventional cell
Cell: a = 4.169 Å, b = 5.584 Å, c = 5.711 Å, β = 90.15 °
Ni ×4 at 0.7472 0.1127 0.8733
Ni ×2 at 0.5000 0.7557 0.5000
S ×4 at 0.2562 0.0094 0.7479
Volume 66.5 Å³ per formula unit, formation energy -41 kcal/mol


Relaxed crystal structure (±0.03 eV/atom)

### NiSm4S7
Space group P2_1 (No. 4), 24 atoms in the conventional cell
Cell: a = 9.394 Å, b = 6.690 Å, c = 9.536 Å, β = 118.31 °
Sm ×2 at 0.1255 0.8305 0.8687; neighbours 7 S at 2.59–3.58 Å
Sm ×2 at 0.7004 0.7599 0.3308; neighbours 7 S at 2.61–3.30 Å
Sm ×2 at 0.6578 0.8047 0.8839; neighbours 7 S at 2.71–3.01 Å
Sm ×2 at 0.1229 0.8005 0.3389; neighbours 7 S at 2.72–3.09 Å
Ni ×2 at 0.5005 0.9477 0.5007; neighbours 6 S at 2.40–2.62 Å
S ×2 at 0.5914 0.5143 0.0555; neighbours 4 Sm at 2.70–3.01 Å
S ×2 at 0.9769 0.6368 0.0307; neighbours 4 Sm at 2.63–2.87 Å
S ×2 at 0.9667 0.4992 0.4212; neighbours 5 Sm at 2.72–3.30 Å
S ×2 at 0.1779 0.4636 0.8205; neighbours 4 Sm at 2.59–2.72 Å
S ×2 at 0.7352 0.6860 0.6303; neighbours 2 Ni at 2.53–2.62 Å, 4 Sm at 2.76–3.41 Å
S ×2 at 0.3850 0.6728 0.6152; neighbours 2 Ni at 2.40–2.62 Å, 3 Sm at 2.75–2.99 Å
S ×2 at 0.3853 0.6880 0.2733; neighbours 2 Ni at 2.49–2.58 Å, 4 Sm at 2.79–3.58 Å
Volume 263.8 Å³ per formula unit, formation energy -1.945 eV/atom